# Crystal structures (computed, machine-learned potential, ±1.5 kcal/mol per atom)

### Li3Ca
Space group I4/mmm (No. 139), 8 atoms in the conventional cell
Cell: a = 4.688 Å, c = 9.742 Å
Li ×4 at 0.5000 0.0000 0.7500; neighbours 4 Ca at 3.38 Å
Li ×2 at 0.0000 0.0000 0.5000; neighbours 4 Ca at 3.31 Å
Ca ×2 at 0.5000 0.5000 0.5000; neighbours 12 Li at 3.31–3.38 Å
Volume 107.1 Å³ per formula unit, formation energy 4 kcal/mol
Same arrangement of atoms: Ac3I

### H2SiO
Space group Cm (No. 8), 8 atoms in the conventional cell
Cell: a = 9.302 Å, b = 3.346 Å, c = 2.514 Å, β = 96.20 °
Si ×2 at 0.2971 0.0000 0.4991; neighbours 1 O at 1.68 Å, 2 H at 1.70 Å, 2 Si at 2.51 Å
H ×2 at 0.3311 0.5000 0.5123; neighbours 2 Si at 1.70 Å
H ×2 at 0.5741 0.5000 0.0715; neighbours 1 O at 0.98 Å
O ×2 at 0.6157 0.5000 0.4461; neighbours 1 H at 0.98 Å, 1 Si at 1.68 Å
Volume 38.9 Å³ per formula unit, formation energy -53 kcal/mol

### RbMg14Zr
Space group P-6m2 (No. 187), 16 atoms in the conventional cell
Cell: a = 6.596 Å, c = 10.441 Å
Rb ×1 at 0.6667 0.3333 0.5000; neighbours 12 Mg at 3.30–3.39 Å
Mg ×3 at 0.6643 0.8321 0.0000; neighbours 10 Mg at 3.08–3.32 Å, 2 Zr at 3.30 Å
Mg ×3 at 0.6777 0.8389 0.5000; neighbours 10 Mg at 3.19–3.41 Å, 2 Rb at 3.30 Å
Mg ×6 at 0.8358 0.1642 0.2329; neighbours 10 Mg at 3.08–3.35 Å, 1 Zr at 3.11 Å, 1 Rb at 3.39 Å
Mg ×2 at 0.3333 0.6667 0.2552; neighbours 12 Mg at 3.22–3.31 Å
Zr ×1 at 0.6667 0.3333 0.0000; neighbours 12 Mg at 3.11–3.30 Å
Volume 393.3 Å³ per formula unit, formation energy 56 kcal/mol
Same arrangement of atoms: Mg14TiMo, BaMg14Ni, SrMg14V, NaMg14Sb

### NpB12
Space group Fm-3m (No. 225), 52 atoms in the conventional cell
Cell: a = 7.443 Å
Np ×4 at 0.0000 0.0000 0.0000; neighbours 24 B at 2.76 Å
B ×48 at 0.1695 0.6695 0.0000; neighbours 5 B at 1.69–1.78 Å, 2 Np at 2.76 Å
Volume 103.1 Å³ per formula unit, formation energy -79 kcal/mol
Same arrangement of atoms: DyB12, ScB12, ErB12, ZrB12